## Crystal structures (calculated, ±0.05 eV/atom)

### Ba5Ga4Se10
Space group Fmm2 (No. 42), 76 atoms in the conventional cell
Cell: a = 12.449 Å, b = 13.942 Å, c = 12.205 Å
Ba ×8 at 0.2500 0.7500 0.7461
Ba ×8 at 0.1446 0.5000 0.4939
Ba ×4 at 0.5000 0.5000 0.3459
Ga ×8 at 0.0000 0.7508 0.5014
Ga ×8 at 0.0981 0.5000 0.1309
Se ×16 at 0.1528 0.8585 0.5077
Se ×8 at 0.0000 0.8475 0.8450
Se ×8 at 0.5000 0.8531 0.6535
Se ×8 at 0.2478 0.0000 0.7490
Volume 529.6 Å³ per formula unit, formation energy -1.644 eV/atom

### BaGa4Se7
Space group Pc (No. 7), 24 atoms in the conventional cell
Cell: a = 7.612 Å, b = 6.500 Å, c = 14.648 Å, β = 121.10 °
Ba ×2 at 0.4351 0.3508 0.4530
Ga ×2 at 0.9916 0.1664 0.7586
Ga ×2 at 0.0019 0.0077 0.5000
Ga ×2 at 0.5071 0.1583 0.7729
Ga ×2 at 0.7619 0.3634 0.2747
Se ×2 at 0.2190 0.1511 0.9461
Se ×2 at 0.9984 0.3644 0.4614
Se ×2 at 0.6732 0.1090 0.9589
Se ×2 at 0.6691 0.0175 0.1898
Se ×2 at 0.8985 0.5086 0.1745
Se ×2 at 0.4291 0.4936 0.2215
Se ×2 at 0.1833 0.0318 0.1965
Volume 310.3 Å³ per formula unit, formation energy -1.068 eV/atom

### Ba5Ga5Sn
Space group P-6m2 (No. 187), 11 atoms in the conventional cell
Cell: a = 5.962 Å, c = 10.838 Å
Ba ×2 at 0.6667 0.3333 0.1697
Ba ×2 at 0.3333 0.6667 0.2978
Ba ×1 at 0.0000 0.0000 0.5000
Ga ×3 at 0.1806 0.8194 0.0000
Ga ×2 at 0.0000 0.0000 0.1772
Sn ×1 at 0.6667 0.3333 0.5000
Volume 333.6 Å³ per formula unit, formation energy -0.595 eV/atom

### Ba4GaSn3
Space group Pmm2 (No. 25), 8 atoms in the conventional cell
Cell: a = 4.626 Å, b = 5.189 Å, c = 12.520 Å
Ba ×1 at 0.5000 0.5000 0.3598
Ba ×1 at 0.5000 0.0000 0.8637
Ba ×1 at 0.0000 0.0000 0.1359
Ba ×1 at 0.0000 0.5000 0.6387
Ga ×1 at 0.5000 0.5000 0.0694
Sn ×1 at 0.5000 0.0000 0.5718
Sn ×1 at 0.0000 0.0000 0.4272
Sn ×1 at 0.0000 0.5000 0.9335
Volume 300.5 Å³ per formula unit, formation energy -0.738 eV/atom

### BaSrGa4
Space group P6/mmm (No. 191), 6 atoms in the conventional cell
Cell: a = 4.368 Å, c = 9.753 Å
Ba ×1 at 0.0000 0.0000 0.5000
Sr ×1 at 0.0000 0.0000 0.0000
Ga ×4 at 0.3333 0.6667 0.7598
Volume 161.1 Å³ per formula unit, formation energy -0.545 eV/atom
Same arrangement of atoms: ZrTiB4, TiNbB4, ZrNbB4, TiMoB4

### BaGa2Te4
Space group I422 (No. 97), 14 atoms in the conventional cell
Cell: a = 8.420 Å, c = 6.703 Å
Ba ×2 at 0.5000 0.5000 0.5000
Ga ×4 at 0.5000 0.0000 0.0000
Te ×8 at 0.6703 0.8297 0.2500
Volume 237.6 Å³ per formula unit, formation energy -0.944 eV/atom

### Ba2YGaTe5
Space group Cmc2_1 (No. 36), 36 atoms in the conventional cell
Cell: a = 4.439 Å, b = 20.006 Å, c = 14.029 Å
Ba ×4 at 0.0000 0.1276 0.1797
Ba ×4 at 0.0000 0.1209 0.8173
Y ×4 at 0.0000 0.2050 0.4800
Ga ×4 at 0.0000 0.4407 0.0751
Te ×4 at 0.0000 0.3533 0.4972
Te ×4 at 0.0000 0.2956 0.8345
Te ×4 at 0.0000 0.3126 0.1344
Te ×4 at 0.5000 0.0017 0.2362
Te ×4 at 0.0000 0.0451 0.4660
Volume 311.4 Å³ per formula unit, formation energy -1.556 eV/atom

### Ba2ZnGa
Space group Fm-3m (No. 225), 16 atoms in the conventional cell
Cell: a = 8.097 Å
Ba ×8 at 0.7500 0.2500 0.7500
Zn ×4 at 0.0000 0.0000 0.0000
Ga ×4 at 0.0000 0.5000 0.0000
Volume 132.7 Å³ per formula unit, formation energy -0.275 eV/atom
Same arrangement of atoms: Nd2CdTl, BeTi2Zn, Eu2ZnTl, LiMg2Cd